## Crystal structures (calculated, ±0.05 eV/atom)

Er2Mn12P7
Space group P-6 (No. 174), 21 atoms in the conventional cell
Cell: a = 9.425 Å, c = 3.567 Å
Er ×1; neighbours 6 P at 2.80 Å, 12 Mn at 3.06–3.25 Å, 2 Er at 3.57 Å
Er ×1; neighbours 6 P at 2.81 Å, 12 Mn at 3.07–3.59 Å, 2 Er at 3.57 Å
Mn ×3; neighbours 4 P at 2.34–2.37 Å, 7 Mn at 2.60–3.57 Å, 3 Er at 3.07–3.25 Å
Mn ×3; neighbours 4 P at 2.27–2.34 Å, 9 Mn at 2.60–3.57 Å, 1 Er at 3.19 Å
Mn ×3; neighbours 4 P at 2.33–2.35 Å, 7 Mn at 2.60–3.57 Å, 3 Er at 3.06–3.21 Å
Mn ×3; neighbours 5 P at 2.47–2.58 Å, 11 Mn at 2.74–3.57 Å, 1 Er at 3.59 Å
P ×3; neighbours 7 Mn at 2.33–2.54 Å, 2 Er at 2.81 Å
P ×3; neighbours 7 Mn at 2.33–2.47 Å, 2 Er at 2.80 Å
P ×1; neighbours 9 Mn at 2.27–2.58 Å
Volume 274.5 Å³ per formula unit, formation energy -0.753 eV/atom
Same arrangement of atoms: Sc2Mn12P7

---

CsCoPO4
Space group Pna2_1 (No. 33), 28 atoms in the conventional cell
Cell: a = 9.223 Å, b = 9.325 Å, c = 5.414 Å
Cs ×4; neighbours 12 O at 2.98–3.99 Å
Co ×4; neighbours 4 O at 1.94–1.96 Å
P ×4; neighbours 4 O at 1.52–1.54 Å
O ×4; neighbours 1 P at 1.54 Å, 1 Co at 1.95 Å, 3 Cs at 2.98–3.76 Å
O ×4; neighbours 1 P at 1.54 Å, 1 Co at 1.96 Å, 3 Cs at 3.03–3.62 Å
O ×4; neighbours 1 P at 1.52 Å, 1 Co at 1.94 Å, 3 Cs at 3.22–3.64 Å
O ×4; neighbours 1 P at 1.53 Å, 1 Co at 1.95 Å, 3 Cs at 3.09–3.99 Å
Volume 116.4 Å³ per formula unit, formation energy -2.288 eV/atom

---

PtGeSe
Space group Pca2_1 (No. 29), 12 atoms in the conventional cell
Cell: a = 5.990 Å, b = 6.043 Å, c = 5.967 Å
Ge ×4; neighbours 3 Pt at 2.45 Å, 1 Se at 2.46 Å
Pt ×4; neighbours 3 Ge at 2.45 Å, 3 Se at 2.54 Å
Se ×4; neighbours 1 Ge at 2.46 Å, 3 Pt at 2.54 Å
Volume 54.0 Å³ per formula unit, formation energy -0.604 eV/atom

---

MgFe6O11F
Space group Pm (No. 6), 19 atoms in the conventional cell
Cell: a = 4.722 Å, b = 8.649 Å, c = 4.746 Å, β = 92.29 °
Mg ×1; neighbours 1 F at 1.85 Å, 5 O at 1.94–2.05 Å
Fe ×2; neighbours 5 O at 1.85–2.10 Å, 1 F at 2.16 Å
Fe ×1; neighbours 6 O at 1.85–1.97 Å
Fe ×2; neighbours 6 O at 1.91–2.13 Å
Fe ×1; neighbours 5 O at 1.84–1.92 Å, 1 F at 2.41 Å
O ×2; neighbours 3 Fe at 1.85–2.12 Å
O ×1; neighbours 3 Fe at 1.92–1.96 Å, 1 Mg at 1.94 Å
O ×2; neighbours 3 Fe at 1.84–2.10 Å, 1 Mg at 2.01 Å
O ×1; neighbours 3 Fe at 1.92–1.95 Å
O ×2; neighbours 3 Fe at 1.88–2.05 Å, 1 Mg at 2.05 Å
O ×1; neighbours 3 Fe at 1.91–1.97 Å
O ×2; neighbours 3 Fe at 1.85–2.13 Å
F ×1; neighbours 1 Mg at 1.85 Å, 3 Fe at 2.16–2.41 Å
Volume 193.7 Å³ per formula unit, formation energy -1.568 eV/atom

---

Mn3Cr2TiP6O24
Space group P1 (No. 1), 36 atoms in the conventional cell
Cell: a = 8.216 Å, b = 8.219 Å, c = 8.344 Å, α = 62.22 °, β = 62.13 °, γ = 62.40 °
Ti ×1; neighbours 6 O at 1.82–2.04 Å
Mn ×1; neighbours 6 O at 1.85–2.22 Å
Mn ×1; neighbours 6 O at 2.00–2.26 Å
Mn ×1; neighbours 6 O at 1.86–2.20 Å
Cr ×1; neighbours 6 O at 1.98–2.09 Å
Cr ×1; neighbours 6 O at 1.96–2.06 Å
P ×1; neighbours 4 O at 1.48–1.58 Å
P ×1; neighbours 4 O at 1.48–1.58 Å
P ×1; neighbours 4 O at 1.48–1.58 Å
P ×1; neighbours 4 O at 1.51–1.56 Å
P ×1; neighbours 4 O at 1.51–1.54 Å
P ×1; neighbours 4 O at 1.49–1.57 Å
O ×1; neighbours 1 P at 1.48 Å, 1 Mn at 2.01 Å
O ×1; neighbours 1 P at 1.48 Å, 1 Mn at 2.02 Å
O ×1; neighbours 1 P at 1.56 Å, 1 Mn at 2.03 Å, 1 Cr at 2.09 Å
O ×1; neighbours 1 P at 1.48 Å, 1 Mn at 2.00 Å
O ×1; neighbours 1 P at 1.54 Å, 1 Ti at 1.84 Å
O ×1; neighbours 1 P at 1.53 Å, 1 Cr at 2.00 Å, 1 Mn at 2.24 Å
O ×1; neighbours 1 P at 1.54 Å, 1 Cr at 1.98 Å, 1 Mn at 2.22 Å
O ×1; neighbours 1 P at 1.53 Å, 1 Cr at 2.02 Å, 1 Mn at 2.26 Å
O ×1; neighbours 1 P at 1.51 Å, 1 Mn at 1.89 Å
O ×1; neighbours 1 P at 1.53 Å, 1 Cr at 2.01 Å, 1 Mn at 2.22 Å
O ×1; neighbours 1 P at 1.58 Å, 1 Cr at 2.04 Å, 1 Ti at 2.04 Å
O ×1; neighbours 1 P at 1.52 Å, 1 Mn at 1.85 Å
O ×1; neighbours 1 P at 1.54 Å, 1 Ti at 1.82 Å
O ×1; neighbours 1 P at 1.57 Å, 1 Mn at 1.95 Å, 1 Cr at 2.07 Å
O ×1; neighbours 1 P at 1.57 Å, 1 Mn at 2.01 Å, 1 Cr at 2.06 Å
O ×1; neighbours 1 P at 1.54 Å, 1 Ti at 1.83 Å
O ×1; neighbours 1 P at 1.54 Å, 1 Cr at 1.96 Å, 1 Mn at 2.20 Å
O ×1; neighbours 1 P at 1.58 Å, 1 Ti at 2.04 Å, 1 Cr at 2.06 Å
O ×1; neighbours 1 P at 1.58 Å, 1 Mn at 1.94 Å, 1 Cr at 2.05 Å
O ×1; neighbours 1 P at 1.49 Å, 1 Mn at 2.00 Å
O ×1; neighbours 1 P at 1.51 Å, 1 Mn at 1.86 Å
O ×1; neighbours 1 P at 1.58 Å, 1 Ti at 2.03 Å, 1 Cr at 2.04 Å
O ×1; neighbours 1 P at 1.49 Å, 1 Mn at 2.03 Å
O ×1; neighbours 1 P at 1.51 Å, 1 Mn at 1.90 Å
Volume 418.4 Å³ per formula unit, formation energy -2.436 eV/atom

---

Rh2Zr4N
Space group Fd-3m (No. 227), 112 atoms in the conventional cell
Cell: a = 12.320 Å
Zr ×16; neighbours 6 Rh at 2.72 Å, 12 Zr at 3.21–4.36 Å
Zr ×48; neighbours 2 N at 2.29 Å, 4 Rh at 2.80–3.20 Å, 6 Zr at 3.19–3.21 Å
Rh ×32; neighbours 9 Zr at 2.72–3.20 Å, 3 Rh at 3.14 Å
N ×16; neighbours 6 Zr at 2.29 Å
Volume 116.9 Å³ per formula unit, formation energy -1.066 eV/atom
Same arrangement of atoms: Ni2Ti4O

---

C
Space group Cmmm (No. 65), 16 atoms in the conventional cell
Cell: a = 4.863 Å, b = 5.517 Å, c = 4.263 Å
C ×8; neighbours 4 C at 1.51–1.64 Å
C ×8; neighbours 3 C at 1.34–1.51 Å
Volume 7.1 Å³ per formula unit, formation energy 0.450 eV/atom

---

SrAgSb
Space group P6_3/mmc (No. 194), 6 atoms in the conventional cell
Cell: a = 5.438 Å, c = 6.482 Å
Sr ×2; neighbours 5 Sb at 3.14–3.24 Å, 6 Ag at 3.53 Å, 6 Sr at 4.51 Å
Ag ×2; neighbours 2 Ag at 3.24 Å, 6 Sr at 3.53 Å, 6 Sb at 3.53 Å
Sb ×2; neighbours 5 Sr at 3.14–3.24 Å, 6 Ag at 3.53 Å
Volume 83.0 Å³ per formula unit, formation energy -0.465 eV/atom
Same arrangement of atoms: MnNiSi, FeNiGe

* * *

## Crystal structure (±5 kJ/mol per atom)

ErMnSi2
Space group P2_1/m (No. 11), 8 atoms in the conventional cell
Cell: a = 4.400 Å, b = 3.746 Å, c = 8.127 Å, β = 99.93 °
Er ×2 at 0.9297 0.2500 0.3007
Mn ×2 at 0.6094 0.2500 0.8845
Si ×2 at 0.5359 0.2500 0.5934
Si ×2 at 0.1513 0.2500 0.9752
Volume 66.0 Å³ per formula unit, formation energy -238 kJ/mol

* * *

ErMo2Al4
Space group I4/mmm (No. 139), 14 atoms in the conventional cell
Cell: a = 6.673 Å, c = 5.326 Å
Er ×2 at 0.0000 0.0000 0.0000
Al ×8 at 0.3058 0.3058 0.0000
Mo ×4 at 0.5000 0.0000 0.7500
Volume 118.6 Å³ per formula unit, formation energy -268 kJ/mol
Same arrangement of atoms: YTi2Ga4, ScV2Ga4, ScTi2Ga4, DyTi2Ga4

* * *

## Polymorphs of Er2Mo2C3 (±7 meV/atom)

1) C2/m, 99.4 Å³ per formula unit, relative energy 0 meV/atom; a = 11.508 Å, b = 3.291 Å, c = 5.630 Å, β = 111.1 °
   Er (0.390, 0.000, 0.174): 5 C at 2.41–2.48 Å, 7 Mo at 3.13–3.44 Å, 6 Er at 3.29–3.72 Å
   Mo (0.155, 0.000, 0.329): 4 C at 2.06–2.16 Å, 4 Mo at 2.86–3.29 Å, 7 Er at 3.13–3.44 Å
   C (0.252, 0.500, 0.263): 3 Mo at 2.10–2.16 Å, 3 Er at 2.41–2.46 Å
   C (0.000, 0.000, 0.000): 2 Mo at 2.06 Å, 4 Er at 2.48 Å
2) C2/m, 100.1 Å³ per formula unit, relative energy 38 meV/atom; a = 11.279 Å, b = 3.332 Å, c = 5.606 Å, β = 108.2 °
   Er (0.115, 0.500, 0.321): 5 C at 2.38–2.54 Å, 7 Mo at 3.15–3.41 Å, 6 Er at 3.33–3.74 Å
   Mo (0.351, 0.500, 0.130): 4 C at 2.03–2.11 Å, 4 Mo at 2.83–3.33 Å, 7 Er at 3.15–3.41 Å
   C (0.500, 0.500, 0.000): 2 Mo at 2.03 Å, 4 Er at 2.50 Å
   C (0.268, 0.000, 0.245): 3 Mo at 2.10 Å, 3 Er at 2.38–2.54 Å

* * *

## Lowest-energy products of mixtures of solids, 0 K

ErN + PmN: no products of lower energy found
13 P2S5 + 26 ZnS = P2S7 + 4 Zn2P3S9 + 6 Zn3P2S8   -3.79 ± 0.9 eV
6 CeO2 + 2 Nd = 3 Ce2O3 + Nd2O3   -6.38 ± 0.4 eV
TiCl4 + HfCl4: no products of lower energy found

* * *

ErN + AlN: no products of lower energy found
AcCl3 + Au: no products of lower energy found
CuF2 + XeF4: no products of lower energy found